Crystal structures (computed, ±0.05 eV per atom)

Tl2Cu3GaSe4
Space group C222 (No. 21), 20 atoms in the conventional cell
Cell: a = 5.616 Å, b = 13.667 Å, c = 5.590 Å
Tl ×4 at 0.2500 0.2500 0.2460; neighbours 8 Se at 3.33–3.43 Å
Ga ×2 at 0.5000 0.0000 0.0000; neighbours 4 Se at 2.45 Å
Cu ×2 at 0.0000 0.0000 0.5000; neighbours 4 Se at 2.53 Å
Cu ×2 at 0.5000 0.5000 0.0000; neighbours 4 Se at 2.49 Å
Cu ×2 at 0.5000 0.0000 0.5000; neighbours 4 Se at 2.49 Å
Se ×8 at 0.2565 0.1106 0.7568; neighbours 1 Ga at 2.45 Å, 3 Cu at 2.49–2.53 Å, 4 Tl at 3.33–3.43 Å
Volume 214.5 Å³ per formula unit, formation energy −4.35 eV per formula unit

KNa2MnF6
Space group C2/m (No. 12), 20 atoms in the conventional cell
Cell: a = 9.900 Å, b = 5.778 Å, c = 5.761 Å, β = 119.78 °
K ×2 at 0.5000 0.0000 0.5000; neighbours 6 F at 2.53–2.70 Å
Na ×4 at 0.2550 0.0000 0.7933; neighbours 5 F at 2.19–2.36 Å
Mn ×2 at 0.5000 0.5000 0.0000; neighbours 6 F at 1.86–2.07 Å
F ×8 at 0.4089 0.2737 0.1077; neighbours 1 Mn at 1.86 Å, 2 Na at 2.32–2.36 Å, 1 K at 2.53 Å
F ×4 at 0.8022 0.0000 0.6262; neighbours 1 Mn at 2.07 Å, 1 Na at 2.19 Å, 1 K at 2.70 Å
Volume 143.0 Å³ per formula unit, formation energy −29.14 eV per formula unit

GdCu2Sn2
Space group P4/nmm (No. 129), 10 atoms in the conventional cell, origin choice 2
Cell: a = 4.319 Å, c = 10.688 Å
Gd ×2 at 0.7500 0.7500 0.2394; neighbours 9 Sn at 3.27–3.94 Å, 8 Cu at 3.32–3.35 Å, 4 Gd at 4.32 Å
Cu ×2 at 0.7500 0.2500 0.0000; neighbours 4 Sn at 2.56 Å, 4 Cu at 3.05 Å, 4 Gd at 3.35 Å
Cu ×2 at 0.7500 0.7500 0.6397; neighbours 5 Sn at 2.47–2.63 Å, 4 Gd at 3.32 Å
Sn ×2 at 0.7500 0.2500 0.5000; neighbours 4 Cu at 2.63 Å, 4 Sn at 3.05 Å, 4 Gd at 3.52 Å
Sn ×2 at 0.7500 0.7500 0.8706; neighbours 5 Cu at 2.47–2.56 Å, 5 Gd at 3.27–3.94 Å
Volume 99.7 Å³ per formula unit, formation energy −2.37 eV per formula unit

Sr20P12BrCl3O48
Space group P-3 (No. 147), 84 atoms in the conventional cell
Cell: a = 9.856 Å, c = 14.319 Å
Sr ×2 at 0.3333 0.6667 0.4993; neighbours 9 O at 2.57–2.84 Å
Sr ×2 at 0.3333 0.6667 0.0001; neighbours 9 O at 2.57–2.81 Å
Sr ×2 at 0.6667 0.3333 0.7486; neighbours 9 O at 2.55–2.88 Å
Sr ×2 at 0.6667 0.3333 0.2496; neighbours 9 O at 2.57–2.84 Å
Sr ×6 at 0.2485 0.9922 0.3749; neighbours 6 O at 2.43–2.87 Å, 2 Cl at 3.05–3.07 Å
Sr ×6 at 0.2516 0.9909 0.8732; neighbours 6 O at 2.41–2.86 Å, 1 Cl at 3.10 Å, 1 Br at 3.11 Å
P ×6 at 0.9647 0.5926 0.3755; neighbours 4 O at 1.54 Å
P ×6 at 0.9644 0.5928 0.8751; neighbours 4 O at 1.54 Å
Br ×1 at 0.0000 0.0000 0.0000; neighbours 6 Sr at 3.11 Å
Cl ×2 at 0.0000 0.0000 0.7480; neighbours 6 Sr at 3.05–3.10 Å
Cl ×1 at 0.0000 0.0000 0.5000; neighbours 6 Sr at 3.07 Å
O ×6 at 0.8797 0.4120 0.3755; neighbours 1 P at 1.54 Å, 3 Sr at 2.43–2.57 Å
O ×6 at 0.8783 0.4121 0.8727; neighbours 1 P at 1.54 Å, 3 Sr at 2.41–2.58 Å
O ×6 at 0.9102 0.6437 0.4624; neighbours 1 P at 1.54 Å, 3 Sr at 2.50–2.84 Å
O ×6 at 0.9087 0.6400 0.9631; neighbours 1 P at 1.54 Å, 3 Sr at 2.51–2.81 Å
O ×6 at 0.0909 0.3570 0.7113; neighbours 1 P at 1.54 Å, 3 Sr at 2.48–2.84 Å
O ×6 at 0.0886 0.3526 0.2110; neighbours 1 P at 1.54 Å, 3 Sr at 2.51–2.88 Å
O ×6 at 0.1438 0.6636 0.3751; neighbours 1 P at 1.54 Å, 3 Sr at 2.56–2.87 Å
O ×6 at 0.1434 0.6622 0.8751; neighbours 1 P at 1.54 Å, 3 Sr at 2.57–2.86 Å
Volume 1204.5 Å³ per formula unit, formation energy −275.70 eV per formula unit

SrCaNiCeO6
Space group F-43m (No. 216), 40 atoms in the conventional cell
Cell: a = 7.994 Å
Sr ×4 at 0.2500 0.2500 0.2500; neighbours 12 O at 2.83 Å
Ca ×4 at 0.7500 0.7500 0.7500; neighbours 12 O at 2.83 Å
Ce ×4 at 0.0000 0.5000 0.0000; neighbours 6 O at 2.15 Å
Ni ×4 at 0.0000 0.5000 0.5000; neighbours 6 O at 1.85 Å
O ×24 at 0.0000 0.5000 0.7314; neighbours 1 Ni at 1.85 Å, 1 Ce at 2.15 Å, 2 Sr at 2.83 Å, 2 Ca at 2.83 Å
Volume 127.7 Å³ per formula unit, formation energy -26.00 eV per formula unit
Same arrangement of atoms: NaBaPrNbO6, BaInHfTiO6, BaSrDyBiO6, KLaZrNbO6

---

MgZn5
Space group C2/m (No. 12), 48 atoms in the conventional cell
Cell: a = 18.946 Å, b = 5.056 Å, c = 8.823 Å, β = 115.52 °
Mg ×4 at 0.7804 0.5000 0.6232; neighbours 13 Zn at 2.96–3.21 Å, 3 Mg at 3.21–3.22 Å
Mg ×4 at 0.9690 0.5000 0.7989; neighbours 14 Zn at 2.87–3.10 Å, 2 Mg at 3.22 Å
Zn ×2 at 0.0000 0.5000 0.5000; neighbours 10 Zn at 2.54–2.99 Å, 2 Mg at 2.94 Å
Zn ×4 at 0.5345 0.5000 0.6997; neighbours 10 Zn at 2.90–3.03 Å, 2 Mg at 3.10 Å
Zn ×4 at 0.7117 0.5000 0.8759; neighbours 10 Zn at 2.86–3.03 Å, 1 Mg at 3.03 Å
Zn ×4 at 0.6257 0.5000 0.2919; neighbours 6 Zn at 2.51–2.65 Å, 5 Mg at 3.00–3.12 Å
Zn ×8 at 0.8725 0.2540 0.9620; neighbours 8 Zn at 2.49–3.02 Å, 3 Mg at 3.01–3.09 Å
Zn ×8 at 0.8739 0.2469 0.4605; neighbours 8 Zn at 2.50–2.98 Å, 3 Mg at 2.96–3.03 Å
Zn ×4 at 0.7481 0.0000 0.7629; neighbours 9 Zn at 2.57–2.94 Å, 3 Mg at 2.99–3.21 Å
Zn ×2 at 0.0000 0.0000 0.0000; neighbours 8 Zn at 2.63–2.99 Å, 4 Mg at 3.00 Å
Zn ×4 at 0.8826 0.5000 0.2153; neighbours 10 Zn at 2.49–3.00 Å, 1 Mg at 2.87 Å
Volume 95.3 Å³ per formula unit, formation energy -0.10 eV per formula unit

---

PtH10CN8O2
Space group P-1 (No. 2), 44 atoms in the conventional cell
Cell: a = 4.966 Å, b = 5.590 Å, c = 14.462 Å, α = 87.35 °, β = 82.70 °, γ = 82.48 °
H ×2 at 0.0744 0.4978 0.0858; neighbours 1 C at 1.09 Å
H ×2 at 0.6771 0.9282 0.5647; neighbours 1 N at 1.02 Å
H ×2 at 0.6289 0.7241 0.6507; neighbours 1 N at 1.03 Å
H ×2 at 0.0110 0.1876 0.9059; neighbours 1 C at 1.09 Å
H ×2 at 0.1260 0.1013 0.3498; neighbours 1 N at 1.03 Å
H ×2 at 0.0545 0.6128 0.2422; neighbours 1 N at 1.03 Å
H ×2 at 0.0028 0.0509 0.2205; neighbours 1 O at 0.97 Å
H ×2 at 0.1863 0.5587 0.7667; neighbours 1 N at 1.03 Å
H ×2 at 0.2090 0.6662 0.3678; neighbours 1 O at 0.97 Å
H ×2 at 0.2719 0.3732 0.9156; neighbours 1 C at 1.09 Å
Pt ×2 at 0.5934 0.8594 0.2888; neighbours 2 O at 2.00 Å, 4 N at 2.05 Å
C ×2 at 0.9167 0.6396 0.1134; neighbours 3 H at 1.09 Å, 1 N at 1.48 Å
N ×2 at 0.7745 0.7586 0.4069; neighbours 1 N at 1.22 Å, 1 Pt at 2.05 Å
N ×2 at 0.2330 0.4512 0.5672; neighbours 2 N at 1.15–1.22 Å
N ×2 at 0.4990 0.0936 0.1164; neighbours 2 N at 1.15–1.22 Å
N ×2 at 0.6781 0.8960 0.6346; neighbours 3 H at 1.02 Å, 1 Pt at 2.05 Å
N ×2 at 0.1292 0.3894 0.7839; neighbours 2 H at 1.03 Å, 1 C at 1.48 Å, 1 Pt at 2.05 Å
N ×2 at 0.3892 0.9664 0.1765; neighbours 1 N at 1.22 Å, 1 Pt at 2.05 Å
N ×2 at 0.7725 0.3542 0.4621; neighbours 1 N at 1.15 Å
N ×2 at 0.4111 0.7901 0.9441; neighbours 1 N at 1.15 Å
O ×2 at 0.8415 0.1151 0.2615; neighbours 1 H at 0.97 Å, 1 Pt at 2.00 Å
O ×2 at 0.6591 0.3945 0.6836; neighbours 1 H at 0.97 Å, 1 Pt at 2.01 Å
Volume 197.3 Å³ per formula unit, formation energy -1.64 eV per formula unit

---

Mg6HfNbO8
Space group Pmm2 (No. 25), 16 atoms in the conventional cell
Cell: a = 4.246 Å, b = 8.652 Å, c = 4.339 Å
Hf ×1 at 0.0000 0.5000 0.5426; neighbours 6 O at 2.14–2.26 Å
Mg ×1 at 0.5000 0.0000 0.0007; neighbours 6 O at 2.03–2.17 Å
Mg ×1 at 0.0000 0.0000 0.5017; neighbours 6 O at 2.07–2.18 Å
Mg ×2 at 0.0000 0.2415 0.0050; neighbours 6 O at 2.09–2.25 Å
Mg ×2 at 0.5000 0.2406 0.4990; neighbours 6 O at 2.08–2.26 Å
Nb ×1 at 0.5000 0.5000 0.9492; neighbours 6 O at 2.13–2.31 Å
O ×2 at 0.5000 0.2347 0.0064; neighbours 5 Mg at 2.03–2.20 Å, 1 Nb at 2.31 Å
O ×2 at 0.0000 0.2396 0.4962; neighbours 5 Mg at 2.07–2.21 Å, 1 Hf at 2.26 Å
O ×1 at 0.0000 0.5000 0.0505; neighbours 2 Hf at 2.14–2.20 Å, 2 Nb at 2.17 Å, 2 Mg at 2.25 Å
O ×1 at 0.0000 0.0000 0.0003; neighbours 6 Mg at 2.09–2.18 Å
O ×1 at 0.5000 0.5000 0.4406; neighbours 2 Nb at 2.13–2.21 Å, 2 Hf at 2.17 Å, 2 Mg at 2.26 Å
O ×1 at 0.5000 0.0000 0.5019; neighbours 6 Mg at 2.08–2.17 Å
Volume 159.4 Å³ per formula unit, formation energy -42.98 eV per formula unit

---

Ag3AlF6
Space group Fm-3m (No. 225), 40 atoms in the conventional cell
Cell: a = 8.201 Å
Al ×4 at 0.0000 0.5000 0.5000; neighbours 6 F at 1.78 Å
Ag ×8 at 0.7500 0.7500 0.2500
Ag ×4 at 0.0000 0.0000 0.5000; neighbours 6 F at 2.32 Å
F ×24 at 0.7175 0.0000 0.5000; neighbours 1 Al at 1.78 Å, 1 Ag at 2.32 Å
Volume 137.9 Å³ per formula unit, formation energy -21.66 eV per formula unit
Same arrangement of atoms: Tl3GaF6

---

Ni41Al5B12
Space group R-3m (No. 166), 174 atoms in the conventional cell
Cell: a = 7.366 Å, c = 36.112 Å
Al ×6 at 0.6667 0.3333 0.7082; neighbours 16 Ni at 2.39–2.87 Å
Al ×6 at 0.0000 0.0000 0.8751; neighbours 16 Ni at 2.39–2.87 Å
Al ×3 at 0.6667 0.3333 0.8333; neighbours 12 Ni at 2.49 Å
Ni ×18 at 0.0050 0.3333 0.8333; neighbours 2 B at 2.08 Å, 9 Ni at 2.38–2.60 Å, 3 Al at 2.49–2.87 Å
Ni ×18 at 0.3381 0.0000 0.0000; neighbours 2 B at 2.07 Å, 10 Ni at 2.39–2.60 Å, 2 Al at 2.86 Å
Ni ×18 at 0.4456 0.5544 0.7227; neighbours 2 B at 2.07 Å, 10 Ni at 2.38–2.60 Å, 2 Al at 2.87 Å
Ni ×18 at 0.7800 0.2200 0.8900; neighbours 2 B at 2.07 Å, 9 Ni at 2.38–2.59 Å, 3 Al at 2.51–2.86 Å
Ni ×18 at 0.8433 0.1567 0.7304; neighbours 3 B at 2.07 Å, 1 Al at 2.39 Å, 9 Ni at 2.45–2.60 Å
Ni ×18 at 0.1767 0.8233 0.8971; neighbours 3 B at 2.07 Å, 1 Al at 2.39 Å, 9 Ni at 2.45–2.60 Å
Ni ×6 at 0.0000 0.0000 0.8089; neighbours 3 B at 2.07 Å, 1 Al at 2.39 Å, 9 Ni at 2.45–2.59 Å
Ni ×6 at 0.3333 0.6667 0.9753; neighbours 3 B at 2.07 Å, 1 Al at 2.39 Å, 9 Ni at 2.45–2.60 Å
Ni ×3 at 0.3333 0.6667 0.6667; neighbours 12 Ni at 2.48 Å
B ×18 at 0.8491 0.1509 0.7876; neighbours 8 Ni at 2.07 Å
B ×18 at 0.1821 0.8179 0.9546; neighbours 8 Ni at 2.07 Å
Volume 565.7 Å³ per formula unit, formation energy -20.88 eV per formula unit

---

Tb3Ni11Ge4
Space group P6_3/mmc (No. 194), 36 atoms in the conventional cell
Cell: a = 8.281 Å, c = 8.537 Å
Tb ×6 at 0.1963 0.3925 0.2500; neighbours 5 Ge at 2.81–3.07 Å, 10 Ni at 2.90–3.00 Å, 2 Tb at 3.41 Å
Ni ×12 at 0.1574 0.3147 0.5947; neighbours 6 Ni at 2.56–2.78 Å, 3 Ge at 2.59–2.62 Å, 3 Tb at 2.90–3.00 Å
Ni ×6 at 0.5656 0.1311 0.2500; neighbours 2 Ge at 2.33 Å, 8 Ni at 2.51–2.56 Å, 2 Tb at 2.90 Å
Ni ×4 at 0.3333 0.6667 0.9913; neighbours 3 Ge at 2.39 Å, 6 Ni at 2.52–2.63 Å, 3 Tb at 2.96 Å
Ge ×6 at 0.5000 0.0000 0.0000; neighbours 8 Ni at 2.33–2.59 Å, 4 Tb at 3.07 Å
Ge ×2 at 0.0000 0.0000 0.2500; neighbours 6 Ni at 2.62 Å, 3 Tb at 2.81 Å
Volume 253.5 Å³ per formula unit, formation energy -8.45 eV per formula unit
Same arrangement of atoms: Sc3Ni11Ge4, Tm3Ni11Ge4, Ca3Mg4Zn11, Y3Ni11Ge4

---

BSi8NO18
Space group P2_1/c (No. 14), 112 atoms in the conventional cell
Cell: a = 11.903 Å, b = 13.464 Å, c = 12.954 Å, β = 119.13 °
Si ×4 at 0.4411 0.6192 0.7360; neighbours 4 O at 1.60–1.62 Å
Si ×4 at 0.1843 0.6132 0.9169; neighbours 4 O at 1.60–1.62 Å
Si ×4 at 0.4508 0.7150 0.0799; neighbours 4 O at 1.60 Å
Si ×4 at 0.0409 0.7118 0.0356; neighbours 4 O at 1.60 Å
Si ×4 at 0.3707 0.4046 0.6887; neighbours 4 O at 1.60 Å
Si ×4 at 0.0858 0.3954 0.6199; neighbours 4 O at 1.60–1.66 Å
Si ×4 at 0.1311 0.3835 0.8712; neighbours 4 O at 1.60 Å
Si ×4 at 0.3817 0.2690 0.0415; neighbours 4 O at 1.60 Å
B ×4 at 0.2142 0.6774 0.7324; neighbours 3 O at 1.36 Å
N ×4 at 0.2311 0.3831 0.2611
O ×4 at 0.5734 0.6537 0.8497; neighbours 2 Si at 1.61 Å
O ×4 at 0.4503 0.5051 0.7049; neighbours 2 Si at 1.61 Å
O ×4 at 0.4133 0.6844 0.6226; neighbours 2 Si at 1.60 Å
O ×4 at 0.3286 0.6300 0.7713; neighbours 1 B at 1.36 Å, 1 Si at 1.62 Å
O ×4 at 0.1458 0.6646 0.7906; neighbours 1 B at 1.36 Å, 1 Si at 1.62 Å
O ×4 at 0.1710 0.7389 0.6375; neighbours 1 B at 1.36 Å, 1 Si at 1.61 Å
O ×4 at 0.9852 0.4876 0.5479; neighbours 1 O at 1.48 Å, 1 Si at 1.66 Å
O ×4 at 0.1832 0.4946 0.9078; neighbours 2 Si at 1.60 Å
O ×4 at 0.0791 0.6477 0.9531; neighbours 2 Si at 1.60 Å
O ×4 at 0.3260 0.6463 0.0145; neighbours 2 Si at 1.60 Å
O ×4 at 0.5065 0.7419 0.9931; neighbours 2 Si at 1.60 Å
O ×4 at 0.5610 0.6579 0.1914; neighbours 2 Si at 1.60 Å
O ×4 at 0.9411 0.7984 0.9601; neighbours 2 Si at 1.60 Å
O ×4 at 0.9734 0.6404 0.0881; neighbours 2 Si at 1.60 Å
O ×4 at 0.2289 0.4336 0.6637; neighbours 2 Si at 1.60 Å
O ×4 at 0.3613 0.3396 0.5812; neighbours 2 Si at 1.60 Å
O ×4 at 0.0619 0.3729 0.7292; neighbours 2 Si at 1.60 Å
O ×4 at 0.2502 0.3075 0.9316; neighbours 2 Si at 1.60 Å
Volume 453.3 Å³ per formula unit, formation energy -76.73 eV per formula unit